## Relaxed crystal structures (calculated, ±3 kJ/mol per atom)

Na2Ba2Zr2Si6O23
Space group Pc (No. 7), 140 atoms in the conventional cell
Cell: a = 12.960 Å, b = 12.101 Å, c = 16.428 Å, β = 128.42 °
Ba: neighbours 9 to 11 O at 2.61–3.37 Å
Na: neighbours 5 to 9 O at 2.28–3.04 Å
Zr: neighbours 6 O at 1.99–2.16 Å
Si: neighbours 4 O at 1.60–1.67 Å
O: neighbours 0 to 2 Si at 1.60–1.67 Å, 0 to 2 Na at 2.28–3.04 Å, 0 to 2 Ba at 2.61–3.37 Å, 0 to 1 Zr at 1.99–2.16 Å, 0 to 1 O at 1.21 Å
Volume 504.7 Å³ per formula unit, formation energy -9038 kJ/mol

Sn2P2O7
Space group C2/c (No. 15), 44 atoms in the conventional cell
Cell: a = 6.872 Å, b = 8.214 Å, c = 12.010 Å, β = 96.00 °
Sn ×8 at 0.4628 0.1938 0.4399; neighbours 3 O at 2.09–2.11 Å
P ×8 at 0.1909 0.0530 0.2127; neighbours 4 O at 1.51–1.61 Å
O ×8 at 0.1256 0.8912 0.1628; neighbours 1 P at 1.51 Å, 1 Sn at 2.09 Å
O ×8 at 0.2666 0.1657 0.1264; neighbours 1 P at 1.52 Å, 1 Sn at 2.11 Å
O ×8 at 0.3307 0.0344 0.3179; neighbours 1 P at 1.51 Å, 1 Sn at 2.10 Å
O ×4 at 0.5000 0.6423 0.2500; neighbours 2 P at 1.61 Å
Volume 168.5 Å³ per formula unit, formation energy -2256 kJ/mol

* * *

## Relaxed crystal structures (±1.2 kcal/mol per atom)

Mn4Ga
Space group R-3m (No. 166), 15 atoms in the conventional cell
Cell: a = 2.687 Å, c = 31.918 Å
Mn ×6 at 0.6667 0.3333 0.9320; neighbours 12 Mn at 2.61–3.75 Å, 3 Ga at 2.67 Å
Mn ×6 at 0.3333 0.6667 0.8662; neighbours 18 Mn at 2.61–3.75 Å
Ga ×3 at 0.3333 0.6667 0.6667; neighbours 6 Mn at 2.67 Å, 6 Ga at 2.69 Å
Volume 66.5 Å³ per formula unit, formation energy 5 kcal/mol
Same arrangement of atoms: Ce4Sm, Mn4Cu

Mg2Cu5O7
Space group Pm (No. 6), 84 atoms in the conventional cell
Cell: a = 9.307 Å, b = 3.976 Å, c = 22.181 Å, β = 90.87 °
Mg: neighbours 6 O at 2.01–2.22 Å
Cu: neighbours 4 to 6 O at 1.90–2.47 Å
O: neighbours 2 to 5 Cu at 1.90–2.47 Å, 0 to 2 Mg at 2.01–2.22 Å
Volume 136.8 Å³ per formula unit, formation energy −466 kcal/mol

Li2CrTiO4
Space group P1 (No. 1), 32 atoms in the conventional cell
Cell: a = 5.102 Å, b = 7.653 Å, c = 7.656 Å, α = 72.20 °, β = 87.61 °, γ = 75.52 °
Li ×1 at 0.6871 0.4370 0.3744; neighbours 6 O at 2.01–2.19 Å
Li ×1 at 0.4451 0.1886 0.8780; neighbours 6 O at 2.01–2.28 Å
Li ×1 at 0.9378 0.6879 0.8754; neighbours 6 O at 2.02–2.18 Å
Li ×1 at 0.1800 0.9365 0.3722; neighbours 6 O at 2.01–2.29 Å
Li ×1 at 0.1203 0.6236 0.2502; neighbours 6 O at 2.01–2.24 Å
Li ×1 at 0.8838 0.3770 0.7514; neighbours 6 O at 2.00–2.29 Å
Li ×1 at 0.3767 0.8759 0.7504; neighbours 6 O at 2.01–2.24 Å
Li ×1 at 0.6188 0.1234 0.2479; neighbours 6 O at 2.02–2.27 Å
Ti ×1 at 0.3187 0.5638 0.6274; neighbours 6 O at 1.99–2.08 Å
Ti ×1 at 0.0594 0.3125 0.1236; neighbours 6 O at 1.99–2.05 Å
Ti ×1 at 0.5587 0.8112 0.1236; neighbours 6 O at 1.99–2.07 Å
Ti ×1 at 0.8129 0.0626 0.6251; neighbours 6 O at 1.99–2.06 Å
Cr ×1 at 0.5002 0.5004 0.0002; neighbours 6 O at 2.01 Å
Cr ×1 at 0.2483 0.2526 0.4982; neighbours 6 O at 2.00–2.04 Å
Cr ×1 at 0.7500 0.7477 0.4994; neighbours 6 O at 2.00–2.04 Å
Cr ×1 at 0.0018 0.9994 0.0024; neighbours 6 O at 2.00–2.03 Å
O ×1 at 0.6172 0.6237 0.7468; neighbours 2 Cr at 2.02 Å, 3 Li at 2.02–2.17 Å, 1 Ti at 2.02 Å
O ×1 at 0.3628 0.3724 0.2454; neighbours 2 Cr at 2.00–2.02 Å, 3 Li at 2.02–2.19 Å, 1 Ti at 2.05 Å
O ×1 at 0.8635 0.8728 0.2453; neighbours 2 Cr at 2.01 Å, 3 Li at 2.02–2.15 Å, 1 Ti at 2.07 Å
O ×1 at 0.1076 0.1213 0.7430; neighbours 1 Ti at 1.99 Å, 3 Li at 2.02–2.28 Å, 2 Cr at 2.03 Å
O ×1 at 0.0106 0.5019 0.5047; neighbours 3 Li at 2.00–2.19 Å, 2 Cr at 2.00 Å, 1 Ti at 2.08 Å
O ×1 at 0.7603 0.2520 0.0041; neighbours 2 Cr at 2.02 Å, 3 Li at 2.02–2.14 Å, 1 Ti at 2.03 Å
O ×1 at 0.2599 0.7524 0.0029; neighbours 3 Li at 2.01–2.18 Å, 2 Cr at 2.01 Å, 1 Ti at 2.02 Å
O ×1 at 0.5180 0.0035 0.5078; neighbours 1 Ti at 1.99 Å, 3 Li at 2.01–2.29 Å, 2 Cr at 2.04 Å
O ×1 at 0.2008 0.4384 0.8843; neighbours 2 Ti at 1.99–2.05 Å, 3 Li at 2.02–2.16 Å, 1 Cr at 2.02 Å
O ×1 at 0.9568 0.1919 0.3789; neighbours 1 Cr at 2.00 Å, 2 Ti at 2.00–2.04 Å, 3 Li at 2.02–2.27 Å
O ×1 at 0.4542 0.6930 0.3770; neighbours 2 Ti at 1.99–2.05 Å, 1 Cr at 2.00 Å, 3 Li at 2.02–2.24 Å
O ×1 at 0.7026 0.9395 0.8855; neighbours 2 Ti at 1.99–2.05 Å, 3 Li at 2.01–2.22 Å, 1 Cr at 2.01 Å
O ×1 at 0.7978 0.5588 0.1194; neighbours 1 Cr at 2.01 Å, 2 Ti at 2.01 Å, 3 Li at 2.01–2.19 Å
O ×1 at 0.5400 0.3134 0.6182; neighbours 2 Ti at 1.99–2.06 Å, 1 Cr at 2.00 Å, 3 Li at 2.02–2.29 Å
O ×1 at 0.0504 0.8048 0.6175; neighbours 2 Ti at 1.99–2.06 Å, 1 Cr at 2.01 Å, 3 Li at 2.01–2.24 Å
O ×1 at 0.2978 0.0602 0.1192; neighbours 1 Cr at 2.00 Å, 2 Ti at 2.02 Å, 3 Li at 2.02–2.17 Å
Volume 68.9 Å³ per formula unit, formation energy −482 kcal/mol

Li15Cr2O12
Space group P1 (No. 1), 29 atoms in the conventional cell
Cell: a = 5.165 Å, b = 5.926 Å, c = 8.019 Å, α = 86.34 °, β = 89.81 °, γ = 88.26 °
Li ×1 at 0.0008 0.4042 0.5930; neighbours 4 O at 1.86–2.01 Å
Li ×1 at 0.8753 0.7665 0.6337; neighbours 4 O at 1.90–2.03 Å
Li ×1 at 0.8096 0.3141 0.8791; neighbours 4 O at 1.85–2.08 Å
Li ×1 at 0.8018 0.0538 0.3188; neighbours 4 O at 1.88–1.95 Å
Li ×1 at 0.6989 0.4332 0.1933; neighbours 4 O at 1.90–1.93 Å
Li ×1 at 0.6604 0.1641 0.6280; neighbours 4 O at 1.84–2.18 Å
Li ×1 at 0.6252 0.7521 0.8732; neighbours 4 O at 1.90–2.03 Å
Li ×1 at 0.4712 0.7956 0.1858; neighbours 5 O at 1.93–2.13 Å
Li ×1 at 0.3692 0.2003 0.1074; neighbours 4 O at 1.82–2.18 Å
Li ×1 at 0.3302 0.9400 0.4649; neighbours 4 O at 1.91–2.00 Å
Li ×1 at 0.3301 0.4554 0.7632; neighbours 4 O at 1.86–2.15 Å
Li ×1 at 0.2061 0.0670 0.7608; neighbours 4 O at 1.88–2.00 Å
Li ×1 at 0.1493 0.5454 0.0484; neighbours 4 O at 1.87–1.99 Å
Li ×1 at 0.1525 0.2699 0.3544; neighbours 4 O at 1.86–1.97 Å
Li ×1 at 0.0323 0.6904 0.3278; neighbours 5 O at 1.98–2.23 Å
Cr ×1 at 0.5090 0.5244 0.4805; neighbours 6 O at 1.82–2.11 Å
Cr ×1 at 0.9855 0.9661 0.0207; neighbours 6 O at 1.75–2.19 Å
O ×1 at 0.8417 0.9894 0.7957; neighbours 5 Li at 1.88–2.08 Å, 1 Cr at 1.95 Å
O ×1 at 0.8281 0.7021 0.0823; neighbours 1 Cr at 1.82 Å, 5 Li at 1.90–2.23 Å
O ×1 at 0.7899 0.3347 0.4167; neighbours 5 Li at 1.86–2.04 Å, 1 Cr at 1.90 Å
O ×1 at 0.7316 0.1483 0.0895; neighbours 1 Cr at 1.78 Å, 4 Li at 1.89–1.95 Å
O ×1 at 0.6582 0.7929 0.4229; neighbours 1 Cr at 1.82 Å, 5 Li at 1.88–2.16 Å
O ×1 at 0.6760 0.5082 0.7079; neighbours 6 Li at 1.85–2.18 Å, 1 Cr at 2.02 Å
O ×1 at 0.3484 0.4985 0.2532; neighbours 6 Li at 1.86–2.18 Å, 1 Cr at 2.02 Å
O ×1 at 0.3221 0.2274 0.5656; neighbours 6 Li at 1.84–2.15 Å, 1 Cr at 2.11 Å
O ×1 at 0.2742 0.8398 0.9522; neighbours 1 Cr at 1.75 Å, 4 Li at 1.98–2.13 Å
O ×1 at 0.2051 0.6613 0.5606; neighbours 1 Cr at 1.88 Å, 5 Li at 1.88–2.07 Å
O ×1 at 0.1604 0.2827 0.9298; neighbours 5 Li at 1.82–1.93 Å, 1 Cr at 2.19 Å
O ×1 at 0.1547 0.9904 0.2437; neighbours 6 Li at 1.93–2.04 Å, 1 Cr at 2.01 Å
Volume 244.8 Å³ per formula unit, formation energy −1381 kcal/mol